# Crystal structures (computed, machine-learned potential, ±0.7 kcal/mol per atom)

### MgNi2O4
Space group P1 (No. 1), 42 atoms in the conventional cell
Cell: a = 5.778 Å, b = 5.784 Å, c = 14.227 Å, α = 89.99 °, β = 89.51 °, γ = 60.12 °
Mg ×1 at 0.6606 0.6657 0.9507; neighbours 4 O at 1.94–1.96 Å
Mg ×1 at 0.3271 0.3466 0.6168; neighbours 4 O at 1.94–1.96 Å
Mg ×1 at 0.3332 0.3321 0.9994; neighbours 6 O at 2.01–2.06 Å
Mg ×1 at 0.9916 0.0086 0.2824; neighbours 4 O at 1.95–1.97 Å
Mg ×1 at 0.6745 0.6481 0.7166; neighbours 4 O at 1.94–1.97 Å
Mg ×1 at 0.3400 0.3330 0.3811; neighbours 4 O at 1.95 Å
Ni ×1 at 0.1680 0.6568 0.8332; neighbours 6 O at 1.88 Å
Ni ×1 at 0.1688 0.1581 0.8341; neighbours 6 O at 1.87–2.10 Å
Ni ×1 at 0.8341 0.3370 0.5000; neighbours 6 O at 1.88 Å
Ni ×1 at 0.6672 0.1577 0.8336; neighbours 6 O at 1.87–2.11 Å
Ni ×1 at 0.0008 0.9974 0.6668; neighbours 6 O at 2.01–2.04 Å
Ni ×1 at 0.8333 0.8379 0.4993; neighbours 6 O at 1.87–2.08 Å
Ni ×1 at 0.4989 0.0036 0.1666; neighbours 6 O at 1.87–2.06 Å
Ni ×1 at 0.3334 0.8383 0.4997; neighbours 6 O at 1.87–2.09 Å
Ni ×1 at 0.9971 0.5060 0.1662; neighbours 6 O at 1.88–2.08 Å
Ni ×1 at 0.6657 0.6703 0.3334; neighbours 6 O at 2.01–2.04 Å
Ni ×1 at 0.4988 0.5058 0.1661; neighbours 6 O at 1.88–1.90 Å
Ni ×1 at 0.0044 0.0015 0.0476; neighbours 4 O at 1.91–1.93 Å
O ×1 at 0.4831 0.4785 0.9031; neighbours 2 Ni at 1.88 Å, 2 Mg at 1.95–2.01 Å
O ×1 at 0.3210 0.3531 0.7543; neighbours 3 Ni at 1.89–2.08 Å, 1 Mg at 1.96 Å
O ×1 at 0.0308 0.4780 0.9053; neighbours 2 Ni at 1.88 Å, 2 Mg at 1.96–2.03 Å
O ×1 at 0.4815 0.0284 0.9043; neighbours 2 Ni at 1.87 Å, 2 Mg at 1.94–2.03 Å
O ×1 at 0.8555 0.2866 0.7650; neighbours 3 Ni at 1.87–2.01 Å, 1 Mg at 1.94 Å
O ×1 at 0.1472 0.1568 0.5714; neighbours 3 Ni at 1.88–2.04 Å, 1 Mg at 1.96 Å
O ×1 at 0.3023 0.8393 0.7619; neighbours 3 Ni at 1.88–2.04 Å, 1 Mg at 1.97 Å
O ×1 at 0.0171 0.9560 0.9141; neighbours 4 Ni at 1.89–2.11 Å
O ×1 at 0.6988 0.1567 0.5719; neighbours 3 Ni at 1.88–2.04 Å, 1 Mg at 1.96 Å
O ×1 at 0.9860 0.0344 0.4207; neighbours 3 Ni at 1.89–2.08 Å, 1 Mg at 1.97 Å
O ×1 at 0.8541 0.8386 0.7623; neighbours 3 Ni at 1.88–2.04 Å, 1 Mg at 1.97 Å
O ×1 at 0.1467 0.7076 0.5682; neighbours 3 Ni at 1.87–2.01 Å, 1 Mg at 1.94 Å
O ×1 at 0.5192 0.9692 0.4299; neighbours 3 Ni at 1.87–2.03 Å, 1 Mg at 1.95 Å
O ×1 at 0.8121 0.8220 0.2368; neighbours 3 Ni at 1.87–2.02 Å, 1 Mg at 1.95 Å
O ×1 at 0.9690 0.5171 0.4277; neighbours 3 Ni at 1.88–2.04 Å, 1 Mg at 1.97 Å
O ×1 at 0.6819 0.6401 0.5787; neighbours 3 Ni at 1.88–2.09 Å, 1 Mg at 1.96 Å
O ×1 at 0.6513 0.6580 0.0885; neighbours 3 Ni at 1.88–2.07 Å, 1 Mg at 1.96 Å
O ×1 at 0.3637 0.8190 0.2394; neighbours 3 Ni at 1.89–2.03 Å, 1 Mg at 1.96 Å
O ×1 at 0.5207 0.5175 0.4297; neighbours 3 Ni at 1.88–2.02 Å, 1 Mg at 1.96 Å
O ×1 at 0.8100 0.3748 0.2376; neighbours 3 Ni at 1.88–2.01 Å, 1 Mg at 1.95 Å
O ×1 at 0.1843 0.6394 0.0938; neighbours 3 Ni at 1.89–1.93 Å, 1 Mg at 2.04 Å
O ×1 at 0.3457 0.3520 0.2436; neighbours 3 Ni at 1.89–2.08 Å, 1 Mg at 1.96 Å
O ×1 at 0.6407 0.1874 0.0942; neighbours 3 Ni at 1.90–1.93 Å, 1 Mg at 2.06 Å
O ×1 at 0.1800 0.1849 0.0973; neighbours 3 Ni at 1.89–1.93 Å, 1 Mg at 2.04 Å
Volume 68.7 Å³ per formula unit, formation energy -261 kcal/mol

---

### MgNiP3O9
Space group R3 (No. 146), 42 atoms in the conventional cell
Cell: a = 10.057 Å, c = 7.166 Å
Mg ×3 at 0.0000 0.0000 0.3717; neighbours 3 O at 2.07 Å
Ni ×3 at 0.0000 0.0000 0.9783; neighbours 6 O at 2.00–2.12 Å
P ×9 at 0.0037 0.5707 0.4889; neighbours 4 O at 1.47–1.60 Å
O ×9 at 0.1762 0.1073 0.1801; neighbours 1 P at 1.50 Å, 1 Mg at 2.07 Å, 1 Ni at 2.12 Å
O ×9 at 0.6842 0.9775 0.6224; neighbours 2 P at 1.59 Å
O ×9 at 0.7987 0.8746 0.8475; neighbours 1 P at 1.47 Å, 1 Ni at 2.00 Å
Volume 209.3 Å³ per formula unit, formation energy -699 kcal/mol
Same arrangement of atoms: LiNiP3O9, LiVP3O9, LiFeP3O9, LiMnP3O9

---

### MgNiP2O7
Space group P-1 (No. 2), 22 atoms in the conventional cell
Cell: a = 6.199 Å, b = 6.364 Å, c = 6.712 Å, α = 81.10 °, β = 65.21 °, γ = 80.42 °
Mg ×2 at 0.7074 0.1451 0.8618; neighbours 5 O at 2.01–2.17 Å
Ni ×2 at 0.9059 0.3217 0.1974; neighbours 5 O at 1.96–2.08 Å
P ×2 at 0.7639 0.8339 0.2488; neighbours 4 O at 1.51–1.56 Å
P ×2 at 0.3595 0.3741 0.3006; neighbours 4 O at 1.50–1.62 Å
O ×2 at 0.4019 0.2373 0.5079; neighbours 2 P at 1.56–1.62 Å
O ×2 at 0.9309 0.9897 0.2408; neighbours 1 P at 1.53 Å, 1 Ni at 2.08 Å, 1 Mg at 2.12 Å
O ×2 at 0.7287 0.3993 0.6389; neighbours 1 P at 1.51 Å, 1 Mg at 2.01 Å
O ×2 at 0.3850 0.6513 0.8772; neighbours 1 P at 1.53 Å, 1 Ni at 2.04 Å, 1 Mg at 2.17 Å
O ×2 at 0.4036 0.0695 0.8594; neighbours 1 P at 1.51 Å, 2 Mg at 2.03–2.07 Å
O ×2 at 0.0784 0.3618 0.8582; neighbours 1 P at 1.52 Å, 2 Ni at 2.00–2.06 Å
O ×2 at 0.8074 0.7418 0.7406; neighbours 1 P at 1.50 Å, 1 Ni at 1.96 Å
Volume 118.0 Å³ per formula unit, formation energy -633 kcal/mol

---

### MgNiP2O7
Space group P2_1/c (No. 14), 44 atoms in the conventional cell
Cell: a = 6.918 Å, b = 8.250 Å, c = 8.984 Å, β = 114.03 °
Mg ×4 at 0.1964 0.9432 0.8227; neighbours 5 O at 1.95–2.07 Å
Ni ×4 at 0.7304 0.0751 0.6095; neighbours 6 O at 2.02–2.17 Å
P ×4 at 0.5589 0.7291 0.2418; neighbours 4 O at 1.49–1.59 Å
P ×4 at 0.0279 0.2262 0.9660; neighbours 4 O at 1.52–1.58 Å
O ×4 at 0.2481 0.1680 0.0982; neighbours 2 P at 1.58–1.59 Å
O ×4 at 0.6140 0.6139 0.6866; neighbours 1 P at 1.49 Å, 1 Mg at 1.95 Å
O ×4 at 0.0509 0.3896 0.8973; neighbours 1 P at 1.52 Å, 1 Mg at 2.07 Å, 1 Ni at 2.17 Å
O ×4 at 0.4783 0.0917 0.3803; neighbours 1 P at 1.52 Å, 2 Ni at 2.02–2.09 Å
O ×4 at 0.9774 0.0902 0.8418; neighbours 1 P at 1.52 Å, 1 Mg at 2.00 Å, 1 Ni at 2.09 Å
O ×4 at 0.8738 0.2664 0.5477; neighbours 1 P at 1.52 Å, 1 Mg at 2.04 Å, 1 Ni at 2.06 Å
O ×4 at 0.3791 0.7626 0.7977; neighbours 1 P at 1.52 Å, 1 Mg at 2.02 Å, 1 Ni at 2.04 Å
Volume 117.1 Å³ per formula unit, formation energy -641 kcal/mol